## Relaxed crystal structures (computed, machine-learned potential, ±3 kJ/mol per atom)

Li5VF8
Space group Cmmm (No. 65), 28 atoms in the conventional cell
Cell: a = 5.637 Å, b = 8.333 Å, c = 5.809 Å
Li ×8 at 0.7500 0.7500 0.7269
Li ×2 at 0.5000 0.0000 0.5000
V ×2 at 0.5000 0.0000 0.0000
F ×4 at 0.5000 0.2352 0.0000
F ×4 at 0.5000 0.2305 0.5000
F ×8 at 0.2717 0.0000 0.7595
Volume 136.4 Å³ per formula unit, formation energy -4266 kJ/mol

---

CrN5Cl3
Space group P2_1/c (No. 14), 36 atoms in the conventional cell
Cell: a = 5.790 Å, b = 16.802 Å, c = 8.477 Å, β = 128.12 °
Cr ×4 at 0.1479 0.4312 0.8612
N ×4 at 0.7609 0.3290 0.7643
N ×4 at 0.1975 0.4226 0.7026
N ×4 at 0.7179 0.4004 0.6884
N ×4 at 0.9879 0.6680 0.0599
N ×4 at 0.1984 0.5308 0.9244
Cl ×4 at 0.3424 0.6008 0.8638
Cl ×4 at 0.1071 0.2564 0.5636
Cl ×4 at 0.5577 0.9021 0.0626
Volume 162.2 Å³ per formula unit, formation energy 607 kJ/mol

---

Li4Ni3Mn2SnP6O24
Space group P1 (No. 1), 40 atoms in the conventional cell
Cell: a = 8.246 Å, b = 8.380 Å, c = 8.412 Å, α = 60.21 °, β = 88.94 °, γ = 64.49 °
Li ×1 at 0.1920 0.9010 0.3808
Li ×1 at 0.8323 0.1080 0.6005
Li ×1 at 0.7815 0.5013 0.8970
Li ×1 at 0.6234 0.9024 0.2283
Mn ×1 at 0.0702 0.8687 0.0409
Mn ×1 at 0.4515 0.0644 0.4987
Ni ×1 at 0.4689 0.6877 0.1472
Ni ×1 at 0.0268 0.3410 0.3218
Ni ×1 at 0.9672 0.6819 0.6601
Sn ×1 at 0.5573 0.2858 0.8546
P ×1 at 0.7784 0.8050 0.9501
P ×1 at 0.7398 0.2204 0.2385
P ×1 at 0.7250 0.5366 0.5236
P ×1 at 0.2733 0.4767 0.4664
P ×1 at 0.2645 0.7707 0.7628
P ×1 at 0.2146 0.2022 0.0514
O ×1 at 0.8528 0.3608 0.4959
O ×1 at 0.9666 0.6366 0.0936
O ×1 at 0.2952 0.5833 0.2647
O ×1 at 0.9435 0.1452 0.3104
O ×1 at 0.4666 0.3320 0.6100
O ×1 at 0.2120 0.3181 0.4921
O ×1 at 0.2845 0.8316 0.9020
O ×1 at 0.3295 0.8787 0.5889
O ×1 at 0.6259 0.8181 0.0500
O ×1 at 0.2445 0.2081 0.2291
O ×1 at 0.7847 0.0190 0.8692
O ×1 at 0.6443 0.4583 0.1077
O ×1 at 0.3721 0.5324 0.8562
O ×1 at 0.1921 0.0079 0.1118
O ×1 at 0.7440 0.7851 0.7837
O ×1 at 0.3987 0.1619 0.9908
O ×1 at 0.6597 0.1345 0.4078
O ×1 at 0.7254 0.1277 0.1189
O ×1 at 0.7958 0.6881 0.4944
O ×1 at 0.5365 0.6759 0.3825
O ×1 at 0.0579 0.8403 0.7095
O ×1 at 0.7064 0.4335 0.7334
O ×1 at 0.0470 0.3997 0.8963
O ×1 at 0.1478 0.6459 0.5011
Volume 440.8 Å³ per formula unit, formation energy -8930 kJ/mol

---

Sr8CaCu4Re3O24
Space group Pm-3m (No. 221), 40 atoms in the conventional cell
Cell: a = 7.955 Å
Sr ×8 at 0.7311 0.2689 0.2689
Ca ×1 at 0.0000 0.0000 0.0000
Cu ×1 at 0.5000 0.5000 0.5000
Cu ×3 at 0.0000 0.5000 0.5000
Re ×3 at 0.5000 0.0000 0.0000
O ×12 at 0.7645 0.0000 0.5000
O ×6 at 0.7554 0.5000 0.5000
O ×6 at 0.2703 0.0000 0.0000
Volume 503.4 Å³ per formula unit, formation energy -8628 kJ/mol

---

Na7Al2Ta2Si5PO24
Space group P1 (No. 1), 123 atoms in the conventional cell
Cell: a = 8.796 Å, b = 8.804 Å, c = 21.534 Å, α = 89.52 °, β = 89.78 °, γ = 60.17 °
Na: neighbours 6 to 8 O at 2.25–3.05 Å
Ta: neighbours 6 O at 1.86–2.13 Å
Al: neighbours 6 O at 1.82–2.17 Å
Si: neighbours 4 O at 1.58–1.67 Å
P: neighbours 4 O at 1.50–1.58 Å
O: neighbours 0 to 1 Si at 1.58–1.67 Å, 0 to 1 Al at 1.82–2.17 Å, 0 to 3 Na at 2.25–3.05 Å, 0 to 1 Ta at 1.86–2.13 Å, 0 to 1 P at 1.50–1.58 Å
Volume 482.2 Å³ per formula unit, formation energy -11513 kJ/mol

---

Y2Mn3O9
Space group Cmc2_1 (No. 36), 56 atoms in the conventional cell
Cell: a = 3.780 Å, b = 14.636 Å, c = 11.727 Å
Y ×4 at 0.0000 0.4780 0.5210
Y ×4 at 0.0000 0.1904 0.4774
Mn ×4 at 0.0000 0.3634 0.2508
Mn ×4 at 0.5000 0.2260 0.2373
Mn ×4 at 0.0000 0.0249 0.2688
O ×4 at 0.5000 0.4573 0.6189
O ×4 at 0.0000 0.3186 0.6087
O ×4 at 0.5000 0.1377 0.5789
O ×4 at 0.0000 0.3509 0.4039
O ×4 at 0.5000 0.1668 0.3603
O ×4 at 0.0000 0.0408 0.4251
O ×4 at 0.5000 0.0101 0.7607
O ×4 at 0.5000 0.2663 0.7508
O ×4 at 0.0000 0.1521 0.7373
Volume 162.2 Å³ per formula unit, formation energy -3268 kJ/mol